Crystal structures (computed, machine-learned potential, ±0.05 eV per atom)

TaV
Space group Cmmm (No. 65), 4 atoms in the conventional cell
Cell: a = 3.207 Å, b = 4.566 Å, c = 4.371 Å
Ta ×2 at 0.5000 0.0000 0.5000; neighbours 8 V at 2.71–3.16 Å, 6 Ta at 2.79–3.21 Å
V ×2 at 0.0000 0.0000 0.0000; neighbours 8 Ta at 2.71–3.16 Å, 6 V at 2.79–3.21 Å
Volume 32.0 Å³ per formula unit, formation energy 0.15 eV per formula unit

Ba2Cu2La2Ti2O11
Space group P4/mmm (No. 123), 19 atoms in the conventional cell
Cell: a = 3.917 Å, c = 15.758 Å
Ba ×2 at 0.0000 0.0000 0.2656; neighbours 12 O at 2.79–3.07 Å
La ×1 at 0.0000 0.0000 0.5000; neighbours 8 O at 2.51 Å
La ×1 at 0.0000 0.0000 0.0000; neighbours 12 O at 2.67–2.77 Å
Ti ×2 at 0.5000 0.5000 0.1278; neighbours 6 O at 1.82–2.01 Å
Cu ×2 at 0.5000 0.5000 0.3889; neighbours 5 O at 1.97–2.29 Å
O ×2 at 0.5000 0.5000 0.2435; neighbours 1 Ti at 1.82 Å, 1 Cu at 2.29 Å, 4 Ba at 2.79 Å
O ×4 at 0.5000 0.0000 0.4005; neighbours 2 Cu at 1.97 Å, 2 La at 2.51 Å, 2 Ba at 2.89 Å
O ×1 at 0.5000 0.5000 0.0000; neighbours 2 Ti at 2.01 Å, 4 La at 2.77 Å
O ×4 at 0.5000 0.0000 0.1155; neighbours 2 Ti at 1.97 Å, 2 La at 2.67 Å, 2 Ba at 3.07 Å
Volume 241.8 Å³ per formula unit, formation energy −56.85 eV per formula unit

KLaV4O12
Space group C2 (No. 5), 36 atoms in the conventional cell
Cell: a = 6.364 Å, b = 10.582 Å, c = 7.931 Å, β = 90.48 °
K ×2 at 0.5000 0.5349 0.0000; neighbours 10 O at 2.59–3.54 Å
La ×2 at 0.5000 0.0562 0.5000; neighbours 8 O at 2.47–2.57 Å
V ×4 at 0.2546 0.8031 0.8068; neighbours 4 O at 1.65–1.85 Å
V ×4 at 0.2519 0.7816 0.2875; neighbours 5 O at 1.65–2.25 Å
O ×4 at 0.2687 0.9447 0.7164; neighbours 1 V at 1.66 Å, 1 La at 2.56 Å, 1 K at 2.99 Å
O ×4 at 0.7487 0.9358 0.6815; neighbours 1 V at 1.65 Å, 1 La at 2.48 Å, 1 K at 3.16 Å
O ×4 at 0.5152 0.2132 0.7469; neighbours 2 V at 1.85 Å, 1 La at 2.57 Å
O ×4 at 0.4956 0.7232 0.7919; neighbours 2 V at 1.76–1.84 Å, 1 K at 2.59 Å
O ×4 at 0.7782 0.2178 0.4773; neighbours 1 V at 1.66 Å, 1 La at 2.47 Å
O ×4 at 0.2218 0.8244 0.0110; neighbours 2 V at 1.65–2.25 Å, 2 K at 2.64–3.54 Å
Volume 267.0 Å³ per formula unit, formation energy −46.43 eV per formula unit

C
Space group P1 (No. 1), 80 atoms in the conventional cell
Cell: a = 6.359 Å, b = 8.785 Å, c = 18.975 Å, α = 87.21 °, β = 85.24 °, γ = 76.30 °
C: neighbours 2 to 3 C at 1.22–1.52 Å
Volume 12.8 Å³ per formula unit, formation energy 1.14 eV per formula unit

ErCrHO5
Space group P2_1/c (No. 14), 64 atoms in the conventional cell
Cell: a = 8.073 Å, b = 11.252 Å, c = 11.089 Å, β = 132.34 °
Er ×4 at 0.2408 0.9250 0.3193; neighbours 8 O at 2.27–2.52 Å
Er ×4 at 0.7161 0.9432 0.3472; neighbours 8 O at 2.24–2.62 Å
Cr ×4 at 0.6353 0.6738 0.5029; neighbours 4 O at 1.62–1.69 Å
Cr ×4 at 0.0994 0.8111 0.9616; neighbours 4 O at 1.63–1.67 Å
H ×4 at 0.4601 0.1239 0.3431; neighbours 1 O at 0.97 Å
H ×4 at 0.0409 0.9208 0.6895; neighbours 1 O at 0.97 Å
O ×4 at 0.5954 0.8154 0.4382; neighbours 1 Cr at 1.69 Å, 2 Er at 2.31–2.52 Å
O ×4 at 0.6311 0.6733 0.6484; neighbours 1 Cr at 1.64 Å, 1 Er at 2.24 Å
O ×4 at 0.8810 0.6271 0.5823; neighbours 1 Cr at 1.62 Å, 1 Er at 2.33 Å
O ×4 at 0.4450 0.5862 0.3491; neighbours 1 Cr at 1.65 Å, 1 Er at 2.28 Å
O ×4 at 0.2914 0.8834 0.1376; neighbours 1 Cr at 1.67 Å, 2 Er at 2.36–2.62 Å
O ×4 at 0.0022 0.6984 0.9908; neighbours 1 Cr at 1.63 Å, 1 Er at 2.34 Å
O ×4 at 0.2036 0.7583 0.8858; neighbours 1 Cr at 1.65 Å, 1 Er at 2.28 Å
O ×4 at 0.8982 0.9027 0.8256; neighbours 1 Cr at 1.64 Å, 1 Er at 2.27 Å
O ×4 at 0.5336 0.0514 0.4041; neighbours 1 H at 0.97 Å, 3 Er at 2.30–2.35 Å
O ×4 at 0.9803 0.9938 0.6266; neighbours 1 H at 0.97 Å, 3 Er at 2.36–2.41 Å
Volume 93.1 Å³ per formula unit, formation energy −18.83 eV per formula unit

LiMnOF2
Space group P1 (No. 1), 40 atoms in the conventional cell
Cell: a = 5.255 Å, b = 8.353 Å, c = 9.848 Å, α = 89.71 °, β = 82.66 °, γ = 85.55 °
Li ×1 at 0.2179 0.6113 0.2031; neighbours 1 F at 1.84 Å, 3 O at 1.94–1.97 Å
Li ×1 at 0.7774 0.9002 0.2943; neighbours 2 F at 1.78–1.87 Å, 2 O at 1.93 Å
Li ×1 at 0.6848 0.4036 0.2141; neighbours 1 F at 1.76 Å, 3 O at 1.90–1.95 Å
Li ×1 at 0.2875 0.0846 0.2822; neighbours 3 F at 1.76–1.85 Å, 1 O at 1.99 Å
Li ×1 at 0.6877 0.9218 0.6890; neighbours 4 F at 1.82–1.89 Å
Li ×1 at 0.3305 0.5660 0.8249; neighbours 4 F at 1.84–1.87 Å
Li ×1 at 0.1810 0.1033 0.7028; neighbours 4 F at 1.81–1.91 Å
Li ×1 at 0.8438 0.4043 0.8059; neighbours 4 F at 1.81–2.00 Å
Mn ×1 at 0.1364 0.3343 0.0689; neighbours 3 O at 1.86–2.21 Å, 2 F at 1.88–2.03 Å
Mn ×1 at 0.2415 0.9118 0.0054; neighbours 3 O at 1.80–2.14 Å, 3 F at 1.94–2.16 Å
Mn ×1 at 0.7158 0.0897 0.0055; neighbours 3 O at 1.76–1.92 Å, 3 F at 1.83–2.02 Å
Mn ×1 at 0.7583 0.7108 0.0201; neighbours 3 O at 1.88–2.06 Å, 3 F at 1.92–2.48 Å
Mn ×1 at 0.7745 0.1964 0.4700; neighbours 4 F at 1.97–2.27 Å, 1 O at 2.13 Å
Mn ×1 at 0.7583 0.5950 0.4928; neighbours 3 O at 1.79–2.13 Å, 3 F at 2.01–2.20 Å
Mn ×1 at 0.2790 0.4188 0.4908; neighbours 2 O at 1.85–1.87 Å, 4 F at 1.88–2.19 Å
Mn ×1 at 0.2541 0.7793 0.4959; neighbours 2 O at 1.85–1.90 Å, 4 F at 1.91–2.28 Å
O ×1 at 0.8500 0.9026 0.0957; neighbours 3 Mn at 1.89–2.14 Å, 1 Li at 1.94 Å
O ×1 at 0.9399 0.5246 0.1172; neighbours 2 Mn at 1.86–2.06 Å, 2 Li at 1.90–1.96 Å
O ×1 at 0.3738 0.1056 0.0804; neighbours 3 Mn at 1.85–2.21 Å, 1 Li at 1.99 Å
O ×1 at 0.4183 0.7656 0.0984; neighbours 2 Mn at 1.80–1.88 Å, 1 Li at 1.94 Å
O ×1 at 0.8516 0.2129 0.1165; neighbours 2 Mn at 1.76–1.88 Å, 1 Li at 1.95 Å
O ×1 at 0.5852 0.7485 0.4063; neighbours 2 Mn at 1.79–1.85 Å, 1 Li at 1.93 Å
O ×1 at 0.6161 0.4242 0.4097; neighbours 3 Mn at 1.85–2.13 Å, 1 Li at 1.92 Å
O ×1 at 0.1496 0.6009 0.4039; neighbours 3 Mn at 1.87–2.13 Å, 1 Li at 1.97 Å
F ×1 at 0.4121 0.4330 0.1282; neighbours 2 Li at 1.76–1.84 Å, 1 Mn at 1.88 Å
F ×1 at 0.0771 0.9387 0.3693; neighbours 2 Li at 1.84–1.87 Å, 1 Mn at 2.07 Å
F ×1 at 0.1150 0.2692 0.3626; neighbours 1 Li at 1.85 Å, 2 Mn at 2.09 Å
F ×1 at 0.5800 0.0750 0.3519; neighbours 2 Li at 1.76–1.78 Å, 1 Mn at 1.98 Å
F ×1 at 0.4027 0.5856 0.6359; neighbours 1 Li at 1.86 Å, 3 Mn at 2.19–2.28 Å
F ×1 at 0.3619 0.9186 0.6269; neighbours 2 Li at 1.86–1.89 Å, 1 Mn at 1.91 Å
F ×1 at 0.9323 0.4276 0.6037; neighbours 1 Li at 2.00 Å, 2 Mn at 2.01 Å
F ×1 at 0.9080 0.7583 0.6036; neighbours 1 Li at 1.85 Å, 2 Mn at 2.00 Å
F ×1 at 0.8793 0.0881 0.6349; neighbours 2 Li at 1.81 Å, 1 Mn at 1.97 Å
F ×1 at 0.3840 0.2439 0.5967; neighbours 1 Li at 1.87 Å, 2 Mn at 1.88–2.27 Å
F ×1 at 0.1060 0.7356 0.9024; neighbours 1 Li at 1.87 Å, 2 Mn at 2.02–2.06 Å
F ×1 at 0.0616 0.0565 0.8893; neighbours 1 Li at 1.91 Å, 2 Mn at 1.94–2.02 Å
F ×1 at 0.6569 0.5866 0.8756; neighbours 2 Li at 1.83–1.87 Å, 1 Mn at 1.92 Å
F ×1 at 0.6513 0.2484 0.8830; neighbours 1 Li at 1.81 Å, 1 Mn at 1.83 Å
F ×1 at 0.6019 0.9331 0.8762; neighbours 1 Li at 1.84 Å, 3 Mn at 2.01–2.48 Å
F ×1 at 0.1567 0.3857 0.8663; neighbours 2 Li at 1.81–1.84 Å, 1 Mn at 2.03 Å
Volume 53.4 Å³ per formula unit, formation energy −12.95 eV per formula unit